# Polymorphs of LaSiAs3 (calculated, machine-learned potential, ±3 kJ/mol)

a) P-1, 117.5 Å³ per formula unit, energy above the lowest 5.4 kJ/mol
   La: 9 As at 3.04–3.37 Å, 5 La at 4.22–5.14 Å, 0 to 2 Si at 3.85–3.97 Å
   Si: 4 As at 2.29–2.37 Å, 1 to 2 La at 3.85–3.97 Å
   As: 0 to 2 As at 2.55–2.57 Å, 1 to 4 La at 3.04–3.37 Å, 0 to 3 Si at 2.29–2.37 Å
b) Pna2_1, 117.8 Å³ per formula unit, energy above the lowest 0.0 kJ/mol
   La: 9 As at 3.05–3.34 Å, 1 to 2 Si at 3.86–3.96 Å, 4 La at 4.21–4.24 Å
   Si: 4 As at 2.30–2.36 Å, 1 to 2 La at 3.86–3.96 Å
   As: 0 to 3 Si at 2.30–2.36 Å, 1 to 4 La at 3.05–3.34 Å, 0 to 2 As at 2.53 Å

# Polymorphs of LaNi2As2 (±0.8 kcal/mol)

a) P4/nmm, 84.5 Å³ per formula unit, energy above the lowest 0.0 kcal/mol; a = 4.230 Å, c = 9.443 Å; origin choice 2
   La (0.750, 0.750, 0.748): 9 Ni at 3.16–3.47 Å, 9 As at 3.18–3.56 Å, 4 La at 4.23 Å
   Ni (0.250, 0.250, 0.884): 5 As at 2.38–2.41 Å, 5 La at 3.26–3.47 Å
   Ni (0.750, 0.250, 0.500): 4 As at 2.44 Å, 4 Ni at 2.99 Å, 4 La at 3.16 Å
   As (0.250, 0.250, 0.629): 5 Ni at 2.41–2.44 Å, 5 La at 3.20–3.56 Å
   As (0.750, 0.250, 0.000): 4 Ni at 2.38 Å, 4 La at 3.18 Å
b) I4/mmm, 84.9 Å³ per formula unit, energy above the lowest 3.0 kcal/mol; a = 4.125 Å, c = 9.977 Å
   La (0.500, 0.500, 0.500): 10 As at 3.21–3.66 Å, 8 Ni at 3.24 Å, 4 La at 4.13 Å
   Ni (0.500, 0.000, 0.250): 4 As at 2.37 Å, 4 Ni at 2.92 Å, 4 La at 3.24 Å
   As (0.500, 0.500, 0.134): 4 Ni at 2.37 Å, 1 As at 2.67 Å, 5 La at 3.21–3.66 Å

# Crystal structures (±5 kJ/mol per atom)

La2Mn3Cu9As7
Space group P-6 (No. 174), 21 atoms in the conventional cell
Cell: a = 9.928 Å, c = 4.007 Å
La ×1 at 0.3333 0.6667 0.0000; neighbours 6 As at 3.08 Å, 12 Cu at 3.31–3.45 Å, 2 La at 4.01 Å
La ×1 at 0.0000 0.0000 0.5000; neighbours 6 As at 3.06 Å, 9 Cu at 3.32–3.41 Å, 3 Mn at 3.82 Å, 2 La at 4.01 Å
Mn ×3 at 0.7674 0.5555 0.5000; neighbours 5 As at 2.62–2.80 Å, 7 Cu at 2.77–3.03 Å, 2 Mn at 3.31 Å, 1 La at 3.82 Å
Cu ×3 at 0.7160 0.7541 0.0000; neighbours 4 As at 2.49–2.51 Å, 3 Cu at 2.63–2.96 Å, 2 Mn at 3.03 Å, 3 La at 3.32–3.45 Å
Cu ×3 at 0.9495 0.4938 0.0000; neighbours 4 As at 2.44–2.54 Å, 3 Cu at 2.63–2.75 Å, 4 Mn at 2.96–3.02 Å, 1 La at 3.31 Å
Cu ×3 at 0.0898 0.7106 0.5000; neighbours 4 As at 2.49–2.53 Å, 4 Cu at 2.75–2.96 Å, 1 Mn at 2.77 Å, 3 La at 3.33–3.41 Å
As ×3 at 0.9649 0.7511 0.0000; neighbours 5 Cu at 2.48–2.51 Å, 2 Mn at 2.80 Å, 2 La at 3.06 Å
As ×3 at 0.0810 0.4518 0.5000; neighbours 6 Cu at 2.50–2.54 Å, 1 Mn at 2.62 Å, 2 La at 3.08 Å
As ×1 at 0.6667 0.3333 0.0000; neighbours 3 Cu at 2.44 Å, 6 Mn at 2.77 Å
Volume 342.1 Å³ per formula unit, formation energy -1055 kJ/mol
Same arrangement of atoms: Ce2Mn3Cu9As7, Pr2Mn3Cu9As7

Cu2HgGeS4
Space group Pmn2_1 (No. 31), 16 atoms in the conventional cell
Cell: a = 7.662 Å, b = 6.529 Å, c = 6.295 Å
Cu ×4 at 0.2488 0.1728 0.0243; neighbours 4 S at 2.30–2.33 Å
Hg ×2 at 0.0000 0.3471 0.5238; neighbours 4 S at 2.52–2.55 Å
Ge ×2 at 0.0000 0.6768 0.0179; neighbours 4 S at 2.23 Å
S ×4 at 0.7305 0.1577 0.3882; neighbours 1 Ge at 2.23 Å, 2 Cu at 2.30–2.33 Å, 1 Hg at 2.55 Å
S ×2 at 0.0000 0.3479 0.9246; neighbours 1 Ge at 2.23 Å, 2 Cu at 2.31 Å, 1 Hg at 2.52 Å
S ×2 at 0.5000 0.2948 0.8707; neighbours 1 Ge at 2.23 Å, 2 Cu at 2.30 Å, 1 Hg at 2.53 Å
Volume 157.4 Å³ per formula unit, formation energy -331 kJ/mol

Th2PNO
Space group P3m1 (No. 156), 5 atoms in the conventional cell
Cell: a = 4.006 Å, c = 6.820 Å
Th ×1 at 0.3333 0.6667 0.2769; neighbours 1 N at 2.35 Å, 3 O at 2.40 Å, 3 P at 2.95 Å
Th ×1 at 0.6667 0.3333 0.7242; neighbours 3 N at 2.42 Å, 1 O at 2.43 Å, 3 P at 3.02 Å
P ×1 at 0.0000 0.0000 0.0089; neighbours 6 Th at 2.95–3.02 Å
N ×1 at 0.3333 0.6667 0.6214; neighbours 4 Th at 2.35–2.42 Å
O ×1 at 0.6667 0.3333 0.3687; neighbours 4 Th at 2.40–2.43 Å
Volume 94.8 Å³ per formula unit, formation energy -1212 kJ/mol
Same arrangement of atoms: NaCuFeSe2, NaCuMnSe2, NaCuFeS2, Th2AsNO

NaLi2IrF6
Space group Fm-3m (No. 225), 40 atoms in the conventional cell
Cell: a = 8.190 Å
Na ×4 at 0.0000 0.0000 0.5000; neighbours 6 F at 2.11 Å
Li ×8 at 0.7500 0.7500 0.2500
Ir ×4 at 0.0000 0.0000 0.0000; neighbours 6 F at 1.98 Å
F ×24 at 0.0000 0.0000 0.2423; neighbours 1 Ir at 1.98 Å, 1 Na at 2.11 Å
Volume 137.3 Å³ per formula unit, formation energy -2099 kJ/mol

# Polymorphs of LiAsO3 (±7 meV/atom)

A) C2/c, 56.9 Å³ per formula unit, relative energy 33 meV/atom; a = 10.075 Å, b = 9.277 Å, c = 5.195 Å, β = 110.3 °
   Li (0.000, 0.211, 0.250): 4 O at 1.92–1.97 Å
   Li (0.000, 0.896, 0.250): 6 O at 1.98–2.29 Å
   As (0.207, 0.405, 0.735): 4 O at 1.63–1.75 Å
   O (0.137, 0.533, 0.478): 2 As at 1.74 Å
   O (0.620, 0.417, 0.642): 1 As at 1.64 Å, 3 Li at 1.92–2.29 Å
   O (0.128, 0.749, 0.127): 1 As at 1.63 Å, 2 Li at 1.97–2.13 Å
B) R-3, 46.4 Å³ per formula unit, relative energy 0 meV/atom; a = 4.784 Å, c = 14.060 Å
   Li (0.667, 0.333, 0.468): 6 O at 1.98–2.31 Å
   As (0.000, 0.000, 0.339): 6 O at 1.81–1.84 Å, 3 As at 2.77 Å
   O (0.702, 0.043, 0.594): 2 As at 1.81–1.84 Å, 2 Li at 1.98–2.31 Å